## Relaxed crystal structure (computed, ±5 kJ/mol per atom)

### PtH8N2Cl2O2
Space group P2_1/c (No. 14), 30 atoms in the conventional cell
Cell: a = 5.940 Å, b = 6.785 Å, c = 8.164 Å, β = 106.29 °
H ×4 at 0.1500 0.7399 0.9403
H ×4 at 0.3617 0.8424 0.8708
H ×4 at 0.3793 0.8433 0.0796
H ×4 at 0.6873 0.6105 0.7843
Pt ×2 at 0.5000 0.5000 0.0000
N ×4 at 0.3260 0.7626 0.9682
Cl ×4 at 0.8485 0.6629 0.1202
O ×4 at 0.5532 0.5244 0.7695
Volume 157.9 Å³ per formula unit, formation energy -946 kJ/mol


## Median bond lengths in relaxed crystals

bond   neighbours  average length, median (Å)  average length, middle 80% (Å)  crystals  example
Pt–Cl  4           2.30                        2.29–2.31                       13        Cs2PtCl4
Au–Cl  4           2.29                        2.28–2.32                       40        K2CuAuCl6
Hg–Cl  4           2.48                        2.47–2.51                       7         Cs2HgCl4


## Crystal structures of PtN2Cl2 (±0.8 kcal/mol)

1) P1, 110.7 Å³ per formula unit, relative energy 147.2 kcal/mol; a = 3.766 Å, b = 5.731 Å, c = 10.800 Å, α = 76.0 °, β = 88.7 °, γ = 78.4 °
   Pt: 2 to 3 N at 1.86–1.98 Å, 0 to 1 Cl at 2.30 Å
   N: 0 to 1 Cl at 1.60–1.69 Å, 0 to 3 Pt at 1.86–1.98 Å
   Cl: 0 to 1 N at 1.60–1.69 Å, 0 to 1 Pt at 2.30 Å

2) P-1, 114.2 Å³ per formula unit, relative energy 0.0 kcal/mol; a = 5.625 Å, b = 6.773 Å, c = 6.901 Å, α = 115.3 °, β = 102.6 °, γ = 93.6 °
   Pt: 0 to 2 N at 1.95 Å, 2 to 4 Cl at 2.29–2.31 Å
   N: 1 N at 1.10 Å, 0 to 1 Pt at 1.95 Å
   Cl: 1 to 2 Pt at 2.29–2.31 Å

3) P-1, 91.4 Å³ per formula unit, relative energy 168.5 kcal/mol; a = 5.492 Å, b = 8.195 Å, c = 8.638 Å, α = 92.2 °, β = 93.3 °, γ = 109.3 °
   Pt: 0 to 4 Cl at 2.30–2.34 Å, 0 to 4 N at 1.85–2.06 Å
   N: 0 to 1 Cl at 1.69–1.71 Å, 1 Pt at 1.85–2.06 Å
   Cl: 1 Pt at 2.30–2.34 Å, 0 to 1 N at 1.69–1.71 Å

4) P2_1/c, 73.4 Å³ per formula unit, relative energy 117.9 kcal/mol; a = 6.523 Å, b = 4.217 Å, c = 5.905 Å, β = 115.4 °
   Pt: 4 N at 2.08 Å, 2 Cl at 2.36 Å
   N: 1 Cl at 1.69 Å, 2 Pt at 2.08 Å
   Cl: 1 N at 1.69 Å, 1 Pt at 2.36 Å

5) P-1, 90.0 Å³ per formula unit, relative energy 133.4 kcal/mol; a = 5.234 Å, b = 5.637 Å, c = 6.614 Å, α = 71.7 °, β = 88.1 °, γ = 76.6 °
   Pt: 3 N at 1.97 Å, 3 Cl at 2.43–2.49 Å
   N: 0 to 1 Cl at 1.69 Å, 1 to 2 Pt at 1.97 Å
   Cl: 0 to 1 N at 1.69 Å, 1 to 2 Pt at 2.43–2.49 Å

6) P-1, 102.9 Å³ per formula unit, relative energy 131.6 kcal/mol; a = 6.057 Å, b = 6.314 Å, c = 6.735 Å, α = 112.2 °, β = 99.7 °, γ = 112.2 °
   Pt: 2 to 4 N at 1.82–2.06 Å, 0 to 2 Cl at 2.32 Å
   N: 0 to 1 Cl at 1.60 Å, 1 to 2 Pt at 1.82–2.06 Å
   Cl: 0 to 1 Pt at 2.32 Å, 0 to 1 N at 1.60 Å


## Mixtures of solids and their lowest-energy products at 0 K

PtCl2 + NbCl5: no products of lower energy found
Co2S3 + 3 Mn -> 2 Co + 3 MnS   −406 ± 30 kJ/mol


3 PtCl2 + 2 Re = 3 Pt + 2 ReCl3   -1.94 ± 0.2 eV
DyCl3 + 2 CsCl = Cs2DyCl5   -0.74 ± 0.06 eV
3 P2Se5 + 10 La = 6 P + 5 La2Se3   -56.77 ± 1.2 eV
TiS2 + SiS2: no products of lower energy found


## Relaxed crystal structures (±0.03 eV/atom)

### PtN2Cl2
Space group P-1 (No. 2), 10 atoms in the conventional cell
Cell: a = 5.625 Å, b = 6.773 Å, c = 6.901 Å, α = 115.26 °, β = 102.59 °, γ = 93.56 °
Pt ×1; neighbours 2 N at 1.95 Å, 2 Cl at 2.31 Å
Pt ×1; neighbours 4 Cl at 2.29 Å
N ×2; neighbours 1 N at 1.10 Å
N ×2; neighbours 1 N at 1.10 Å, 1 Pt at 1.95 Å
Cl ×2; neighbours 2 Pt at 2.29–2.31 Å
Cl ×2; neighbours 1 Pt at 2.30 Å
Volume 114.2 Å³ per formula unit, formation energy -0.125 eV/atom

### PtN2Cl2
Space group P2_1 (No. 4), 20 atoms in the conventional cell
Cell: a = 5.583 Å, b = 7.679 Å, c = 9.674 Å, β = 97.87 °
Pt ×2; neighbours 1 N at 2.14 Å, 4 Cl at 2.27–2.36 Å, 1 Pt at 2.53 Å
Pt ×2; neighbours 2 N at 1.80–2.01 Å, 1 Pt at 2.53 Å, 2 Cl at 2.65–2.97 Å
N ×2; neighbours 1 N at 1.13 Å
N ×2; neighbours 1 N at 1.24 Å, 2 Pt at 2.01–2.14 Å
N ×2; neighbours 2 N at 1.13–1.24 Å
N ×2; neighbours 1 Cl at 1.79 Å, 1 Pt at 1.80 Å
Cl ×2; neighbours 2 Pt at 2.36–2.65 Å
Cl ×2; neighbours 1 Pt at 2.27 Å
Cl ×2; neighbours 1 Pt at 2.28 Å
Cl ×2; neighbours 1 N at 1.79 Å, 2 Pt at 2.32–2.97 Å
Volume 102.7 Å³ per formula unit, formation energy 0.511 eV/atom